Relaxed crystal structure (computed, ±0.7 kcal/mol per atom)

### RePCl9
Space group P-1 (No. 2), 22 atoms in the conventional cell
Cell: a = 6.766 Å, b = 8.857 Å, c = 9.316 Å, α = 100.67 °, β = 95.54 °, γ = 96.18 °
Re ×2; neighbours 6 Cl at 2.30–2.45 Å
P ×2; neighbours 4 Cl at 1.93 Å
Cl ×2; neighbours 1 Re at 2.34 Å
Cl ×2; neighbours 1 Re at 2.33 Å
Cl ×2; neighbours 1 Re at 2.30 Å
Cl ×2; neighbours 1 Re at 2.31 Å
Cl ×2; neighbours 2 Re at 2.45 Å
Cl ×2; neighbours 1 P at 1.93 Å
Cl ×2; neighbours 1 P at 1.93 Å
Cl ×2; neighbours 1 P at 1.94 Å
Cl ×2; neighbours 1 P at 1.94 Å
Volume 270.7 Å³ per formula unit, formation energy -204 kcal/mol